## Crystal structures (computed, ±0.05 eV per atom)

Ca2Zn3Sn6
Space group Cmcm (No. 63), 44 atoms in the conventional cell
Cell: a = 6.332 Å, b = 26.490 Å, c = 6.327 Å
Ca ×4 at 0.5000 0.0988 0.7500; neighbours 8 Sn at 3.25–3.43 Å, 6 Zn at 3.36–3.44 Å
Ca ×4 at 0.5000 0.4031 0.7500; neighbours 9 Sn at 3.24–3.94 Å, 6 Zn at 3.46–3.50 Å
Zn ×8 at 0.7192 0.0000 0.0000; neighbours 4 Sn at 2.75–2.81 Å, 1 Zn at 2.78 Å, 4 Ca at 3.36–3.50 Å
Zn ×4 at 0.0000 0.1496 0.7500; neighbours 5 Sn at 2.59–2.73 Å, 4 Ca at 3.44–3.46 Å
Sn ×16 at 0.7715 0.3036 0.9780; neighbours 1 Zn at 2.73 Å, 5 Sn at 2.87–3.44 Å, 2 Ca at 3.43–3.46 Å
Sn ×4 at 0.0000 0.0517 0.7500; neighbours 5 Zn at 2.59–2.75 Å, 5 Ca at 3.38–3.94 Å
Sn ×4 at 0.0000 0.4298 0.7500; neighbours 4 Zn at 2.81 Å, 4 Ca at 3.24 Å
Volume 265.3 Å³ per formula unit, formation energy -3.37 eV per formula unit

K2TaF7
Space group P2_1/c (No. 14), 40 atoms in the conventional cell
Cell: a = 5.757 Å, b = 12.570 Å, c = 8.432 Å, β = 90.05 °
K ×4 at 0.7642 0.2177 0.4438; neighbours 9 F at 2.62–2.86 Å
K ×4 at 0.2362 0.0601 0.1796; neighbours 10 F at 2.62–3.36 Å
Ta ×4 at 0.2746 0.3718 0.2193; neighbours 7 F at 1.93–1.97 Å
F ×4 at 0.5662 0.4233 0.1293; neighbours 1 Ta at 1.95 Å, 2 K at 2.62 Å
F ×4 at 0.1920 0.3757 0.9975; neighbours 1 Ta at 1.93 Å, 2 K at 2.76–2.81 Å
F ×4 at 0.2090 0.5228 0.2090; neighbours 1 Ta at 1.94 Å, 3 K at 2.77–3.36 Å
F ×4 at 0.0443 0.2435 0.6972; neighbours 1 Ta at 1.97 Å, 3 K at 2.68–2.71 Å
F ×4 at 0.4627 0.2578 0.7068; neighbours 1 Ta at 1.96 Å, 3 K at 2.64–2.86 Å
F ×4 at 0.0436 0.1071 0.8881; neighbours 1 Ta at 1.97 Å, 3 K at 2.71–2.77 Å
F ×4 at 0.4659 0.1096 0.9092; neighbours 1 Ta at 1.96 Å, 3 K at 2.71–2.84 Å
Volume 152.6 Å³ per formula unit, formation energy -33.90 eV per formula unit